# Crystal structure (computed, from a machine-learned potential, ±0.03 eV/atom)

Cs2PdCl4
Space group P4/mmm (No. 123), 7 atoms in the conventional cell
Cell: a = 7.395 Å, c = 4.555 Å
Cs ×2; neighbours 8 Cl at 3.48 Å
Pd ×1; neighbours 4 Cl at 2.31 Å
Cl ×4; neighbours 1 Pd at 2.31 Å, 4 Cs at 3.48 Å
Volume 249.1 Å³ per formula unit, formation energy -1.652 eV/atom

---

# Crystal structure (±0.03 eV per atom)

### Cs2PdCl6
Space group Fm-3m (No. 225), 36 atoms in the conventional cell
Cell: a = 10.060 Å
Cs ×8 at 0.2500 0.7500 0.2500; neighbours 12 Cl at 3.56 Å
Pd ×4 at 0.5000 0.0000 0.0000; neighbours 6 Cl at 2.32 Å
Cl ×24 at 0.7302 0.0000 0.0000; neighbours 1 Pd at 2.32 Å, 4 Cs at 3.56 Å
Volume 254.5 Å³ per formula unit, formation energy −12.85 eV per formula unit